## Crystal structures (computed, ±0.03 eV per atom)

CdMoTeO6
Space group P-42_1m (No. 113), 18 atoms in the conventional cell
Cell: a = 5.255 Å, c = 9.006 Å
Cd ×2 at 0.5000 0.5000 0.5000; neighbours 4 O at 2.21 Å
Te ×2 at 0.0000 0.5000 0.7588; neighbours 4 O at 1.88–2.13 Å
Mo ×2 at 0.0000 0.5000 0.1857; neighbours 4 O at 1.71–1.87 Å
O ×4 at 0.1810 0.6810 0.0688; neighbours 1 Mo at 1.71 Å
O ×4 at 0.6942 0.1942 0.3751; neighbours 1 Te at 1.88 Å, 2 Cd at 2.21 Å
O ×4 at 0.2806 0.7806 0.7132; neighbours 1 Mo at 1.87 Å, 1 Te at 2.13 Å
Volume 124.4 Å³ per formula unit, formation energy -14.66 eV per formula unit

---

Cd2MoWO8
Space group I-4 (No. 82), 24 atoms in the conventional cell
Cell: a = 5.149 Å, c = 11.082 Å
Cd ×2 at 0.5000 0.0000 0.2500; neighbours 8 O at 2.38–2.40 Å
Cd ×2 at 0.0000 0.0000 0.0000; neighbours 8 O at 2.37–2.41 Å
Mo ×2 at 0.5000 0.5000 0.0000; neighbours 4 O at 1.78 Å
W ×2 at 0.0000 0.5000 0.2500; neighbours 8 O at 1.79–2.81 Å
O ×8 at 0.8425 0.7459 0.1623; neighbours 1 W at 1.79 Å, 2 Cd at 2.37–2.40 Å
O ×8 at 0.7581 0.8417 0.4124; neighbours 1 Mo at 1.78 Å, 2 Cd at 2.38–2.41 Å, 1 W at 2.81 Å
Volume 146.9 Å³ per formula unit, formation energy -23.16 eV per formula unit